# Relaxed crystal structure (computed, from a machine-learned potential, ±0.05 eV/atom)

LiMg14Ni
Space group P-6m2 (No. 187), 16 atoms in the conventional cell
Cell: a = 6.248 Å, c = 9.975 Å
Li ×1 at 0.6667 0.3333 0.5000
Mg ×3 at 0.6615 0.8307 0.0000
Mg ×3 at 0.6709 0.8354 0.5000
Mg ×6 at 0.8274 0.1726 0.2377
Mg ×2 at 0.3333 0.6667 0.2544
Ni ×1 at 0.6667 0.3333 0.0000
Volume 337.2 Å³ per formula unit, formation energy 0.015 eV/atom